Crystal structures (computed, ±0.05 eV per atom)

Ce2Rh15Si7
Space group Pm-3m (No. 221), 48 atoms in the conventional cell
Cell: a = 8.801 Å
Ce ×3 at 0.0000 0.5000 0.5000
Ce ×1 at 0.0000 0.0000 0.0000
Si ×8 at 0.7137 0.2863 0.2863
Si ×6 at 0.0000 0.0000 0.3630
Rh ×12 at 0.0000 0.7599 0.7599
Rh ×6 at 0.5000 0.5000 0.7246
Rh ×12 at 0.8231 0.5000 0.1769
Volume 340.8 Å³ per formula unit, formation energy -20.71 eV per formula unit

---

CeRh2Sn4
Space group Pnma (No. 62), 28 atoms in the conventional cell
Cell: a = 18.331 Å, b = 4.463 Å, c = 7.089 Å
Ce ×4 at 0.3586 0.2500 0.9981
Sn ×4 at 0.6821 0.2500 0.3025
Sn ×4 at 0.6944 0.2500 0.7221
Sn ×4 at 0.5321 0.2500 0.8643
Sn ×4 at 0.4320 0.2500 0.5187
Rh ×4 at 0.5347 0.2500 0.2509
Rh ×4 at 0.7868 0.2500 0.0171
Volume 145.0 Å³ per formula unit, formation energy -5.19 eV per formula unit

---

Crystal structures (±5 kJ/mol per atom)

### CeRhSn
Space group P-62m (No. 189), 9 atoms in the conventional cell
Cell: a = 7.461 Å, c = 4.040 Å
Ce ×3; neighbours 5 Rh at 3.02–3.10 Å, 6 Sn at 3.22–3.37 Å, 6 Ce at 3.89–4.04 Å
Sn ×3; neighbours 4 Rh at 2.75–2.85 Å, 6 Ce at 3.22–3.37 Å, 2 Sn at 3.23 Å
Rh ×2; neighbours 3 Sn at 2.85 Å, 6 Ce at 3.02 Å
Rh ×1; neighbours 6 Sn at 2.75 Å, 3 Ce at 3.10 Å
Volume 64.9 Å³ per formula unit, formation energy -291 kJ/mol

### CeRh2Sn2
Space group P4/nmm (No. 129), 10 atoms in the conventional cell
Cell: a = 4.449 Å, c = 10.564 Å
Ce ×2; neighbours 9 Sn at 3.39–3.99 Å, 9 Rh at 3.39–4.03 Å, 4 Ce at 4.45 Å
Sn ×2; neighbours 4 Rh at 2.62 Å, 4 Sn at 3.15 Å, 4 Ce at 3.46 Å
Sn ×2; neighbours 5 Rh at 2.54–2.61 Å, 5 Ce at 3.39–3.99 Å
Rh ×2; neighbours 4 Sn at 2.61 Å, 4 Rh at 3.15 Å, 4 Ce at 3.44 Å
Rh ×2; neighbours 5 Sn at 2.54–2.62 Å, 5 Ce at 3.39–4.03 Å
Volume 104.5 Å³ per formula unit, formation energy -398 kJ/mol

### CeYRh4
Space group F-43m (No. 216), 24 atoms in the conventional cell
Cell: a = 7.501 Å
Ce ×4; neighbours 12 Rh at 3.11 Å, 4 Y at 3.25 Å
Y ×4; neighbours 12 Rh at 3.11 Å, 4 Ce at 3.25 Å
Rh ×16; neighbours 6 Rh at 2.65 Å, 3 Y at 3.11 Å, 3 Ce at 3.11 Å
Volume 105.5 Å³ per formula unit, formation energy -413 kJ/mol

### Ce4Ru3
Space group C2/m (No. 12), 28 atoms in the conventional cell
Cell: a = 8.247 Å, b = 14.186 Å, c = 6.106 Å, β = 119.61 °
Ce ×8; neighbours 7 Ru at 2.80–3.76 Å, 10 Ce at 3.43–4.08 Å
Ce ×4; neighbours 6 Ru at 2.80–4.11 Å, 11 Ce at 3.28–4.81 Å
Ce ×4; neighbours 6 Ru at 2.73–2.88 Å, 11 Ce at 3.41–4.84 Å
Ru ×8; neighbours 9 Ce at 2.73–4.11 Å, 2 Ru at 2.75–3.06 Å
Ru ×4; neighbours 8 Ce at 2.80–3.07 Å, 2 Ru at 3.01–3.10 Å
Volume 155.3 Å³ per formula unit, formation energy -210 kJ/mol

### Ce4Ru
Space group P-1 (No. 2), 10 atoms in the conventional cell
Cell: a = 6.715 Å, b = 7.081 Å, c = 7.244 Å, α = 103.29 °, β = 94.28 °, γ = 116.69 °
Ce ×2; neighbours 2 Ru at 2.84–2.85 Å, 14 Ce at 3.40–5.09 Å
Ce ×2; neighbours 2 Ru at 3.05–3.08 Å, 14 Ce at 3.40–5.08 Å
Ce ×2; neighbours 3 Ru at 2.63–3.67 Å, 13 Ce at 3.47–4.67 Å
Ce ×2; neighbours 1 Ru at 2.58 Å, 14 Ce at 3.48–5.09 Å
Ru ×2; neighbours 8 Ce at 2.58–3.67 Å, 1 Ru at 3.06 Å
Volume 146.6 Å³ per formula unit, formation energy -38 kJ/mol

### Ce3Ru
Space group Pnma (No. 62), 16 atoms in the conventional cell
Cell: a = 7.157 Å, b = 9.763 Å, c = 6.337 Å
Ce ×8; neighbours 3 Ru at 2.87–3.40 Å, 12 Ce at 3.44–5.07 Å
Ce ×4; neighbours 3 Ru at 2.69–3.84 Å, 12 Ce at 3.63–3.91 Å
Ru ×4; neighbours 9 Ce at 2.69–3.84 Å
Volume 110.7 Å³ per formula unit, formation energy -76 kJ/mol